Crystal structure (calculated, from a machine-learned potential, ±1.2 kcal/mol per atom)

### MnFe3
Space group P4/mmm (No. 123), 4 atoms in the conventional cell
Cell: a = 2.837 Å, c = 5.717 Å
Mn ×1 at 0.0000 0.0000 0.0000; neighbours 10 Fe at 2.47–2.86 Å, 4 Mn at 2.84 Å
Fe ×2 at 0.5000 0.5000 0.7471; neighbours 10 Fe at 2.45–2.89 Å, 4 Mn at 2.47 Å
Fe ×1 at 0.0000 0.0000 0.5000; neighbours 12 Fe at 2.45–2.84 Å, 2 Mn at 2.86 Å
Volume 46.0 Å³ per formula unit, formation energy 6 kcal/mol
Same arrangement of atoms: Fe3Pt, Fe3Pd